## EOs2B2 (Fddd), E = La, Ce, Pr, Sm and Gd (calculated, machine-learned potential, ±1.2 kcal/mol per atom)

LaOs2B2: a 6.527 Å; b 9.173 Å; c 10.164 Å; E–B distance 2.91 Å; formation energy from the elements −42 kcal/mol. CeOs2B2: a 6.553 Å; b 9.071 Å; c 10.024 Å; E–B distance 2.86 Å; formation energy from the elements −50 kcal/mol. PrOs2B2: a 6.543 Å; b 9.074 Å; c 10.048 Å; E–B distance 2.85 Å; formation energy from the elements −45 kcal/mol. SmOs2B2: a 6.584 Å; b 8.990 Å; c 9.921 Å; E–B distance 2.80 Å; formation energy from the elements −45 kcal/mol. GdOs2B2: a 6.625 Å; b 8.954 Å; c 9.832 Å; E–B distance 2.77 Å; formation energy from the elements −44 kcal/mol.

* * *

## Crystal structure

### BaMg2OsH8
Space group P4_2/mmc (No. 131), 24 atoms in the conventional cell
Cell: a = 4.930 Å, c = 10.705 Å
Ba ×2 at 0.5000 0.0000 0.0000
Mg ×4 at 0.5000 0.0000 0.6391
H ×8 at 0.2451 0.2451 0.7500
H ×4 at 0.5000 0.2520 0.5000
H ×4 at 0.0000 0.0000 0.5922
Os ×2 at 0.0000 0.0000 0.7500
Volume 130.1 Å³ per formula unit, formation energy -127 kcal/mol